# Relaxed crystal structures (calculated, from a machine-learned potential, ±0.03 eV per atom)

### Li3NiMn3O8
Space group P-1 (No. 2), 15 atoms in the conventional cell
Cell: a = 5.671 Å, b = 5.764 Å, c = 5.820 Å, α = 119.34 °, β = 118.77 °, γ = 90.38 °
Li ×1 at 0.0000 0.5000 0.0000; neighbours 6 O at 2.03–2.14 Å
Li ×1 at 0.5000 0.5000 0.0000; neighbours 6 O at 2.03–2.14 Å
Li ×1 at 0.0000 0.0000 0.5000; neighbours 6 O at 2.12–2.29 Å
Mn ×1 at 0.5000 0.5000 0.5000; neighbours 6 O at 1.92 Å
Mn ×1 at 0.5000 0.0000 0.0000; neighbours 6 O at 1.92–2.20 Å
Mn ×1 at 0.0000 0.5000 0.5000; neighbours 6 O at 1.89 Å
Ni ×1 at 0.0000 0.0000 0.0000; neighbours 6 O at 2.02–2.09 Å
O ×2 at 0.7159 0.7408 0.9566; neighbours 2 Mn at 1.93 Å, 1 Ni at 2.02 Å, 3 Li at 2.03–2.29 Å
O ×2 at 0.2362 0.7400 0.9482; neighbours 2 Mn at 1.89–1.92 Å, 1 Ni at 2.03 Å, 2 Li at 2.06–2.14 Å
O ×2 at 0.2435 0.2756 0.4949; neighbours 2 Mn at 1.90–1.92 Å, 1 Ni at 2.09 Å, 2 Li at 2.12–2.14 Å
O ×2 at 0.7611 0.2884 0.5194; neighbours 3 Mn at 1.90–2.20 Å, 2 Li at 2.03–2.15 Å
Volume 137.9 Å³ per formula unit, formation energy -29.99 eV per formula unit

---

### InNbO4
Space group P2/c (No. 13), 12 atoms in the conventional cell
Cell: a = 4.825 Å, b = 5.764 Å, c = 5.127 Å, β = 91.08 °
Nb ×2 at 0.0000 0.8219 0.7500; neighbours 6 O at 1.88–2.14 Å
In ×2 at 0.5000 0.3178 0.7500; neighbours 6 O at 2.10–2.23 Å
O ×4 at 0.2598 0.3821 0.4012; neighbours 1 Nb at 1.88 Å, 2 In at 2.14–2.23 Å
O ×4 at 0.2157 0.8979 0.4380; neighbours 2 Nb at 1.97–2.14 Å, 1 In at 2.10 Å
Volume 71.3 Å³ per formula unit, formation energy -15.10 eV per formula unit